# Crystal structure (computed, ±1.2 kcal/mol per atom)

### ZnHC4O3
Space group R-3 (No. 148), 162 atoms in the conventional cell
Cell: a = 25.863 Å, c = 6.815 Å
Zn ×18 at 0.3605 0.0477 0.5288; neighbours 5 O at 1.99–2.14 Å
H ×18 at 0.3036 0.1397 0.5104; neighbours 1 C at 1.08 Å
C ×18 at 0.2124 0.3232 0.7580; neighbours 1 O at 1.35 Å, 2 C at 1.39–1.42 Å
C ×18 at 0.2061 0.8799 0.7109; neighbours 3 C at 1.39–1.49 Å
C ×18 at 0.2447 0.9277 0.5707; neighbours 2 O at 1.26 Å, 1 C at 1.49 Å
C ×18 at 0.1653 0.3167 0.6410; neighbours 1 H at 1.08 Å, 2 C at 1.39 Å
O ×18 at 0.2950 0.9685 0.6331; neighbours 1 C at 1.27 Å, 2 Zn at 2.03–2.14 Å
O ×18 at 0.2535 0.3124 0.6760; neighbours 1 C at 1.35 Å, 2 Zn at 1.99–2.01 Å
O ×18 at 0.3006 0.2272 0.6022; neighbours 1 C at 1.26 Å, 1 Zn at 2.00 Å
Volume 219.3 Å³ per formula unit, formation energy -155 kcal/mol